Relaxed crystal structures (calculated, from a machine-learned potential, ±0.03 eV per atom)

### MoW3Te2Se4S2
Space group P3m1 (No. 156), 12 atoms in the conventional cell
Cell: a = 3.298 Å, c = 35.826 Å
Te ×1 at 0.3333 0.6667 0.3371
Te ×1 at 0.3333 0.6667 0.2313
Mo ×1 at 0.3333 0.6667 0.0939
W ×1 at 0.3333 0.6667 0.4750
W ×1 at 0.6667 0.3333 0.2842
W ×1 at 0.6667 0.3333 0.6499
Se ×1 at 0.6667 0.3333 0.0476
Se ×1 at 0.6667 0.3333 0.4285
Se ×1 at 0.6667 0.3333 0.1402
Se ×1 at 0.6667 0.3333 0.5214
S ×1 at 0.3333 0.6667 0.6923
S ×1 at 0.3333 0.6667 0.6074
Volume 337.4 Å³ per formula unit, formation energy -6.52 eV per formula unit

---

### MoW3Te4Se2S2
Space group P3m1 (No. 156), 12 atoms in the conventional cell
Cell: a = 3.354 Å, c = 36.222 Å
Te ×1 at 0.0000 0.0000 0.7117
Te ×1 at 0.3333 0.6667 0.4106
Te ×1 at 0.3333 0.6667 0.5139
Te ×1 at 0.0000 0.0000 0.6084
Mo ×1 at 0.3333 0.6667 0.2759
W ×1 at 0.0000 0.0000 0.1047
W ×1 at 0.0000 0.0000 0.4623
W ×1 at 0.3333 0.6667 0.6601
Se ×1 at 0.0000 0.0000 0.3211
Se ×1 at 0.0000 0.0000 0.2306
S ×1 at 0.3333 0.6667 0.0632
S ×1 at 0.3333 0.6667 0.1463
Volume 352.9 Å³ per formula unit, formation energy -4.79 eV per formula unit